## Relaxed crystal structures (calculated, from a machine-learned potential, ±3 kJ/mol per atom)

RbNbWO6
Space group P1 (No. 1), 18 atoms in the conventional cell
Cell: a = 7.278 Å, b = 7.297 Å, c = 7.306 Å, α = 60.12 °, β = 60.46 °, γ = 61.20 °
Rb ×1; neighbours 13 O at 2.93–3.72 Å
Rb ×1; neighbours 12 O at 2.94–3.63 Å
Nb ×1; neighbours 6 O at 1.87–2.14 Å
Nb ×1; neighbours 6 O at 1.87–2.10 Å
W ×1; neighbours 6 O at 1.78–2.18 Å
W ×1; neighbours 6 O at 1.78–2.18 Å
O ×1; neighbours 2 W at 1.78–2.18 Å, 2 Rb at 3.32–3.60 Å
O ×1; neighbours 2 Nb at 1.87–2.05 Å, 2 Rb at 3.09–3.33 Å
O ×1; neighbours 1 Nb at 1.90 Å, 1 W at 1.96 Å, 3 Rb at 2.94–3.72 Å
O ×1; neighbours 1 Nb at 1.87 Å, 1 W at 1.98 Å, 2 Rb at 3.50–3.63 Å
O ×1; neighbours 1 W at 1.81 Å, 1 Nb at 2.14 Å, 2 Rb at 2.99–3.60 Å
O ×1; neighbours 1 W at 1.81 Å, 1 Nb at 2.10 Å, 2 Rb at 3.40–3.59 Å
O ×1; neighbours 2 W at 1.78–2.18 Å, 2 Rb at 3.37–3.63 Å
O ×1; neighbours 2 Nb at 1.87–2.05 Å, 2 Rb at 3.02–3.30 Å
O ×1; neighbours 1 W at 1.82 Å, 1 Nb at 2.07 Å, 2 Rb at 3.51–3.70 Å
O ×1; neighbours 1 W at 1.82 Å, 1 Nb at 2.11 Å, 2 Rb at 2.93–3.57 Å
O ×1; neighbours 1 Nb at 1.87 Å, 1 W at 2.01 Å, 2 Rb at 3.44–3.46 Å
O ×1; neighbours 1 Nb at 1.88 Å, 1 W at 1.99 Å, 2 Rb at 3.06–3.54 Å
Volume 139.0 Å³ per formula unit, formation energy -2214 kJ/mol

Nb2ReO8
Space group P-1 (No. 2), 22 atoms in the conventional cell
Cell: a = 5.137 Å, b = 5.781 Å, c = 9.893 Å, α = 73.29 °, β = 89.98 °, γ = 89.56 °
Nb ×2; neighbours 6 O at 1.69–2.64 Å
Nb ×2; neighbours 6 O at 1.69–2.61 Å
Re ×2; neighbours 6 O at 1.75–2.16 Å
O ×2; neighbours 1 Re at 1.79 Å, 2 Nb at 2.23–2.61 Å
O ×2; neighbours 1 Re at 1.75 Å, 2 Nb at 2.31–2.64 Å
O ×2; neighbours 2 Re at 1.92–2.16 Å, 1 Nb at 2.20 Å
O ×2; neighbours 2 Re at 2.00–2.05 Å, 1 Nb at 2.19 Å
O ×2; neighbours 2 Nb at 1.87–1.93 Å
O ×2; neighbours 2 Nb at 1.86–1.93 Å
O ×2; neighbours 1 Nb at 1.69 Å
O ×2; neighbours 1 Nb at 1.69 Å
Volume 140.7 Å³ per formula unit, formation energy -2253 kJ/mol

RhNbO4
Space group I4_1md (No. 109), 24 atoms in the conventional cell
Cell: a = 6.663 Å, c = 5.974 Å
Nb ×4; neighbours 6 O at 1.90–2.03 Å
Rh ×4; neighbours 6 O at 1.98–2.06 Å
O ×8; neighbours 1 Rh at 2.02 Å, 2 Nb at 2.02–2.03 Å
O ×8; neighbours 1 Nb at 1.90 Å, 2 Rh at 1.98–2.06 Å
Volume 66.3 Å³ per formula unit, formation energy -1173 kJ/mol
Same arrangement of atoms: TiTaO4, CrTaO4, FeTaO4, AlTaO4

* * *

## Relaxed crystal structures (±0.03 eV/atom)

RhNbO4
Space group Cmmm (No. 65), 12 atoms in the conventional cell
Cell: a = 6.482 Å, b = 6.543 Å, c = 3.104 Å
Nb ×2 at 0.5000 0.5000 0.5000
Rh ×2 at 0.5000 0.0000 0.0000
O ×4 at 0.5000 0.3081 0.0000
O ×4 at 0.3018 0.0000 0.5000
Volume 65.8 Å³ per formula unit, formation energy -1.986 eV/atom

Nb2S3O14
Space group Pna2_1 (No. 33), 76 atoms in the conventional cell
Cell: a = 9.908 Å, b = 11.788 Å, c = 8.561 Å
Nb ×4 at 0.0637 0.6250 0.5670
Nb ×4 at 0.6199 0.3791 0.6110
S ×4 at 0.3325 0.4969 0.7188
S ×4 at 0.7412 0.6435 0.6784
S ×4 at 0.0540 0.6388 0.9985
O ×4 at 0.8710 0.6805 0.6067
O ×4 at 0.7423 0.6444 0.8436
O ×4 at 0.1856 0.6749 0.0593
O ×4 at 0.0071 0.5387 0.0867
O ×4 at 0.6348 0.7172 0.6106
O ×4 at 0.2470 0.5641 0.6054
O ×4 at 0.0599 0.6128 0.8348
O ×4 at 0.4479 0.4630 0.6112
O ×4 at 0.0672 0.6338 0.3712
O ×4 at 0.9597 0.7328 0.0279
O ×4 at 0.3848 0.5748 0.8357
O ×4 at 0.2631 0.3999 0.7750
O ×4 at 0.6230 0.3479 0.8023
O ×4 at 0.7152 0.5297 0.6116
Volume 250.0 Å³ per formula unit, formation energy -1.925 eV/atom

Nb8S8O45
Space group R-3 (No. 148), 183 atoms in the conventional cell
Cell: a = 10.272 Å, c = 26.415 Å
Nb ×18 at 0.2317 0.8914 0.4580
Nb ×6 at 0.0000 0.0000 0.6237
S ×18 at 0.0659 0.5726 0.3825
S ×6 at 0.3333 0.6667 0.5206
O ×18 at 0.2962 0.0551 0.4983
O ×18 at 0.8898 0.0692 0.5860
O ×18 at 0.1947 0.5361 0.4991
O ×18 at 0.1727 0.6969 0.4153
O ×18 at 0.1561 0.5663 0.3394
O ×18 at 0.0597 0.4168 0.6325
O ×18 at 0.0199 0.4306 0.4125
O ×6 at 0.3333 0.6667 0.5737
O ×3 at 0.3333 0.6667 0.6667
Volume 804.6 Å³ per formula unit, formation energy -2.007 eV/atom

Nb2Si2SO12
Space group Cc (No. 9), 68 atoms in the conventional cell
Cell: a = 15.267 Å, b = 8.757 Å, c = 9.027 Å, β = 125.42 °
Nb ×4 at 0.8822 0.7523 0.9162
Nb ×4 at 0.6091 0.7665 0.0832
Si ×4 at 0.4964 0.9670 0.2508
Si ×4 at 0.8589 0.8899 0.2473
S ×4 at 0.6407 0.3949 0.2496
O ×4 at 0.4271 0.0792 0.0805
O ×4 at 0.5420 0.3343 0.0886
O ×4 at 0.3518 0.3610 0.0639
O ×4 at 0.0784 0.4323 0.9322
O ×4 at 0.9724 0.1738 0.9190
O ×4 at 0.1506 0.1368 0.9162
O ×4 at 0.9239 0.6392 0.7844
O ×4 at 0.8536 0.9283 0.7745
O ×4 at 0.7290 0.6798 0.7520
O ×4 at 0.5743 0.8588 0.2266
O ×4 at 0.6496 0.5589 0.2340
O ×4 at 0.7600 0.8040 0.2310
Volume 245.9 Å³ per formula unit, formation energy -2.592 eV/atom

TaNbSi2SO12
Space group P1 (No. 1), 102 atoms in the conventional cell
Cell: a = 8.760 Å, b = 8.792 Å, c = 22.118 Å, α = 88.89 °, β = 89.95 °, γ = 60.17 °
Ta: neighbours 6 O at 1.85–2.25 Å
Nb: neighbours 6 O at 1.84–2.27 Å
Si: neighbours 4 O at 1.60–1.63 Å
S: neighbours 4 O at 1.44–1.49 Å
O: neighbours 0 to 1 Si at 1.60–1.63 Å, 0 to 1 Nb at 1.84–2.27 Å, 0 to 1 S at 1.44–1.49 Å, 0 to 1 Ta at 1.85–2.25 Å
Volume 246.2 Å³ per formula unit, formation energy -2.648 eV/atom

YNbSiS2O12
Space group Cc (No. 9), 204 atoms in the conventional cell
Cell: a = 15.521 Å, b = 8.994 Å, c = 22.200 Å, β = 90.24 °
Y ×4 at 0.9964 0.9987 0.3706
Y ×4 at 0.3346 0.9979 0.7004
Y ×4 at 0.6681 0.9884 0.0330
Nb ×4 at 0.9898 0.9970 0.6426
Nb ×4 at 0.3358 0.9840 0.9744
Nb ×4 at 0.6635 0.0072 0.3074
Si ×4 at 0.8545 0.8797 0.2520
Si ×4 at 0.3431 0.2836 0.5841
Si ×4 at 0.5201 0.8778 0.9141
S ×4 at 0.5192 0.7783 0.2510
S ×4 at 0.6292 0.3468 0.2526
S ×4 at 0.4654 0.8364 0.5821
S ×4 at 0.1863 0.8931 0.5837
S ×4 at 0.6817 0.2738 0.9174
S ×4 at 0.7969 0.8275 0.9166
O ×4 at 0.5246 0.6965 0.3062
O ×4 at 0.6005 0.3922 0.3113
O ×4 at 0.9136 0.9439 0.3024
O ×4 at 0.5287 0.3212 0.6978
O ×4 at 0.8968 0.0456 0.6873
O ×4 at 0.5635 0.6331 0.7055
O ×4 at 0.3364 0.1720 0.6373
O ×4 at 0.4347 0.8920 0.6388
O ×4 at 0.2463 0.8791 0.6334
O ×4 at 0.3554 0.8212 0.0207
O ×4 at 0.2268 0.0306 0.0320
O ×4 at 0.4039 0.1298 0.0323
O ×4 at 0.6856 0.1922 0.9727
O ×4 at 0.7744 0.9136 0.9690
O ×4 at 0.5810 0.9292 0.9659
O ×4 at 0.6878 0.8258 0.3638
O ×4 at 0.5637 0.0576 0.3506
O ×4 at 0.7394 0.1321 0.3648
O ×4 at 0.6056 0.6344 0.4137
O ×4 at 0.4932 0.2903 0.4121
O ×4 at 0.3865 0.6504 0.4011
O ×4 at 0.4408 0.3683 0.5903
O ×4 at 0.4708 0.6702 0.5847
O ×4 at 0.1113 0.9852 0.6019
O ×4 at 0.4417 0.1334 0.7464
O ×4 at 0.3439 0.7922 0.7453
O ×4 at 0.2086 0.0785 0.7372
O ×4 at 0.2594 0.8732 0.9146
O ×4 at 0.2822 0.1675 0.9281
O ×4 at 0.4261 0.9750 0.9240
O ×4 at 0.7738 0.0921 0.0772
O ×4 at 0.6553 0.7529 0.0659
O ×4 at 0.5506 0.1078 0.0696
O ×4 at 0.5962 0.8797 0.2485
O ×4 at 0.6476 0.1824 0.2537
O ×4 at 0.7588 0.9582 0.2616
Volume 258.3 Å³ per formula unit, formation energy -2.417 eV/atom

Y3NbSiS5O24
Space group P1 (No. 1), 102 atoms in the conventional cell
Cell: a = 8.984 Å, b = 8.991 Å, c = 23.127 Å, α = 89.45 °, β = 89.90 °, γ = 60.09 °
Y: neighbours 6 O at 2.04–2.37 Å
Nb: neighbours 6 O at 1.77–2.14 Å
Si: neighbours 4 O at 1.56–1.78 Å
S: neighbours 4 O at 1.44–1.53 Å
O: neighbours 0 to 1 Si at 1.56–1.78 Å, 0 to 1 Y at 2.04–2.37 Å, 0 to 1 S at 1.44–1.53 Å, 0 to 1 Nb at 1.77–2.14 Å
Volume 539.7 Å³ per formula unit, formation energy -2.424 eV/atom

Zn2Nb4Si3S6O36
Space group Cc (No. 9), 204 atoms in the conventional cell
Cell: a = 14.950 Å, b = 8.666 Å, c = 22.122 Å, β = 90.05 °
Nb ×4 at 0.5009 0.5028 0.6434
Nb ×4 at 0.6697 0.0146 0.9753
Nb ×4 at 0.3333 0.0087 0.0232
Nb ×4 at 0.3380 0.9973 0.3047
Zn ×4 at 0.5016 0.5138 0.3653
Zn ×4 at 0.6733 0.0077 0.6868
Si ×4 at 0.6699 0.7203 0.5859
Si ×4 at 0.8015 0.1400 0.5880
Si ×4 at 0.4835 0.1355 0.9132
S ×4 at 0.4999 0.2194 0.2540
S ×4 at 0.3594 0.6427 0.2543
S ×4 at 0.6409 0.6460 0.2532
S ×4 at 0.5244 0.1417 0.5833
S ×4 at 0.3314 0.7112 0.9146
S ×4 at 0.1930 0.1513 0.9145
O ×4 at 0.4968 0.3053 0.3090
O ×4 at 0.4011 0.6124 0.3115
O ×4 at 0.0967 0.0876 0.3060
O ×4 at 0.4815 0.6766 0.7013
O ×4 at 0.1055 0.9327 0.6979
O ×4 at 0.4244 0.3652 0.7040
O ×4 at 0.6948 0.8262 0.6392
O ×4 at 0.5493 0.0516 0.6345
O ×4 at 0.7362 0.1622 0.6414
O ×4 at 0.6472 0.1858 0.0213
O ×4 at 0.7617 0.9429 0.0272
O ×4 at 0.5811 0.8789 0.0298
O ×4 at 0.3287 0.8014 0.9699
O ×4 at 0.2288 0.0704 0.9683
O ×4 at 0.4137 0.0731 0.9640
O ×4 at 0.3265 0.1879 0.3608
O ×4 at 0.4302 0.9259 0.3502
O ×4 at 0.2454 0.9009 0.3608
O ×4 at 0.4074 0.3881 0.4135
O ×4 at 0.5025 0.6897 0.4156
O ×4 at 0.6003 0.3840 0.4082
O ×4 at 0.5772 0.6178 0.5979
O ×4 at 0.5255 0.3102 0.5960
O ×4 at 0.8964 0.0482 0.6041
O ×4 at 0.5781 0.8716 0.7448
O ×4 at 0.6352 0.1892 0.7477
O ×4 at 0.7809 0.9478 0.7447
O ×4 at 0.7465 0.1194 0.9131
O ×4 at 0.7088 0.8164 0.9213
O ×4 at 0.5716 0.0264 0.9220
O ×4 at 0.2453 0.9062 0.0688
O ×4 at 0.3373 0.1893 0.0647
O ×4 at 0.4301 0.8933 0.0675
O ×4 at 0.4174 0.1141 0.2522
O ×4 at 0.3321 0.8153 0.2542
O ×4 at 0.2371 0.0938 0.2568
Volume 716.5 Å³ per formula unit, formation energy -2.123 eV/atom